## Crystal structure (computed, machine-learned potential, ±0.03 eV per atom)

NbSe3
Space group P2_1/m (No. 11), 24 atoms in the conventional cell
Cell: a = 9.967 Å, b = 3.464 Å, c = 15.465 Å, β = 108.10 °
Nb ×2 at 0.3323 0.2500 0.0378
Nb ×2 at 0.3901 0.2500 0.7067
Nb ×2 at 0.0356 0.2500 0.3827
Se ×2 at 0.8325 0.2500 0.0768
Se ×2 at 0.4610 0.2500 0.9049
Se ×2 at 0.8428 0.2500 0.9259
Se ×2 at 0.8741 0.7500 0.4329
Se ×2 at 0.2472 0.7500 0.4124
Se ×2 at 0.0667 0.7500 0.2621
Se ×2 at 0.4224 0.7500 0.5872
Se ×2 at 0.5980 0.7500 0.7770
Se ×2 at 0.2206 0.7500 0.7481
Volume 84.6 Å³ per formula unit, formation energy -3.10 eV per formula unit

## Polymorphs of Cr3Nb5Se20 (±4 kcal/mol)

A) Pm, 598.5 Å³ per formula unit, energy above the lowest 0.0 kcal/mol; a = 9.174 Å, b = 3.496 Å, c = 18.659 Å, β = 90.5 °
   Nb: 6 to 8 Se at 2.44–2.76 Å
   Cr: 6 Se at 2.47–2.56 Å
   Se: 0 to 1 Se at 2.34 Å, 0 to 4 Nb at 2.44–2.76 Å, 0 to 3 Cr at 2.47–2.56 Å
B) Pm, 597.9 Å³ per formula unit, energy above the lowest 0.6 kcal/mol; a = 10.362 Å, b = 3.493 Å, c = 16.686 Å, β = 98.1 °
   Nb: 6 to 8 Se at 2.44–2.75 Å
   Cr: 6 Se at 2.47–2.55 Å
   Se: 0 to 1 Se at 2.34–2.35 Å, 0 to 4 Nb at 2.44–2.75 Å, 0 to 3 Cr at 2.47–2.55 Å

## Bond lengths by coordination number

| bond | neighbours | average length, median (Å) | average length, middle 80% (Å) | crystals | example |
| --- | --- | --- | --- | --- | --- |
| Nb–Se | 4 | 2.41 | 2.40–2.44 | 13 | K3NbSe4 |
| Nb–Se | 6 | 2.60 | 2.58–2.63 | 71 | NbSe2 |
| Nb–Se | 7 | 2.65 | 2.62–2.69 | 4 | Pd2Nb6Se15 |
| Nb–Se | 8 | 2.68 | 2.65–2.70 | 26 | RbNb2PSe10 |

## Polymorphs of Nb2Se3 (±7 meV/atom)

A) Pm, 102.9 Å³ per formula unit, relative energy 252 meV/atom; a = 7.138 Å, b = 3.343 Å, c = 8.996 Å, β = 106.6 °
   Nb: 5 to 7 Se at 2.45–2.80 Å
   Se: 3 to 6 Nb at 2.45–2.80 Å, 0 to 1 Se at 2.82 Å
B) P3m1, 98.6 Å³ per formula unit, relative energy 56 meV/atom; a = 3.408 Å, c = 9.798 Å
   Nb: 6 Se at 2.58–2.66 Å
   Se: 3 to 6 Nb at 2.58–2.66 Å
C) P2_1/m, 99.2 Å³ per formula unit, relative energy 0 meV/atom; a = 6.480 Å, b = 3.420 Å, c = 9.197 Å, β = 103.3 °
   Nb: 6 Se at 2.51–2.88 Å
   Se: 3 to 5 Nb at 2.51–2.88 Å